Crystal structures (calculated, from a machine-learned potential, ±1.2 kcal/mol per atom)

ZrGeN2
Space group Pmn2_1 (No. 31), 8 atoms in the conventional cell
Cell: a = 3.305 Å, b = 7.742 Å, c = 4.090 Å
Zr ×2 at 0.5000 0.3739 0.6608; neighbours 5 N at 2.06–2.35 Å
Ge ×2 at 0.5000 0.8811 0.7410; neighbours 3 N at 1.94–2.06 Å
N ×2 at 0.5000 0.4671 0.1573; neighbours 4 Zr at 2.06–2.18 Å
N ×2 at 0.5000 0.1085 0.9408; neighbours 3 Ge at 1.94–2.06 Å, 1 Zr at 2.35 Å
Volume 52.3 Å³ per formula unit, formation energy -74 kcal/mol

Na3Ge
Space group Fm-3m (No. 225), 16 atoms in the conventional cell
Cell: a = 7.319 Å
Na ×8 at 0.2500 0.2500 0.2500; neighbours 10 Na at 3.17–3.66 Å, 4 Ge at 3.17 Å
Na ×4 at 0.5000 0.0000 0.0000; neighbours 8 Na at 3.17 Å
Ge ×4 at 0.0000 0.0000 0.0000; neighbours 8 Na at 3.17 Å
Volume 98.0 Å³ per formula unit, formation energy 0 kcal/mol

NaNbGeO5
Space group P2_1/c (No. 14), 32 atoms in the conventional cell
Cell: a = 6.735 Å, b = 8.873 Å, c = 7.515 Å, β = 115.32 °
Na ×4 at 0.2401 0.5837 0.1993; neighbours 6 O at 2.33–2.56 Å
Nb ×4 at 0.7391 0.7376 0.5229; neighbours 6 O at 1.79–2.19 Å
Ge ×4 at 0.7548 0.0621 0.7530; neighbours 4 O at 1.74 Å
O ×4 at 0.8505 0.5510 0.1159; neighbours 1 Ge at 1.75 Å, 1 Nb at 2.03 Å, 2 Na at 2.44–2.48 Å
O ×4 at 0.6343 0.9521 0.8722; neighbours 1 Ge at 1.74 Å, 1 Nb at 1.98 Å, 1 Na at 2.43 Å
O ×4 at 0.0447 0.6787 0.5791; neighbours 1 Ge at 1.74 Å, 1 Nb at 1.99 Å, 1 Na at 2.44 Å
O ×4 at 0.7454 0.6766 0.7525; neighbours 2 Nb at 1.79–2.19 Å, 1 Na at 2.33 Å
O ×4 at 0.4353 0.6878 0.9106; neighbours 1 Ge at 1.75 Å, 1 Nb at 1.96 Å, 1 Na at 2.56 Å
Volume 101.5 Å³ per formula unit, formation energy -453 kcal/mol